## Relaxed crystal structures (calculated, from a machine-learned potential, ±5 kJ/mol per atom)

Ba2SbN3
Space group Cmce (No. 64), 48 atoms in the conventional cell
Cell: a = 6.030 Å, b = 11.980 Å, c = 13.058 Å
Ba ×8 at 0.5000 0.0469 0.8564
Ba ×8 at 0.5000 0.8657 0.5753
Sb ×8 at 0.5000 0.2469 0.6630
N ×8 at 0.2500 0.8067 0.7500
N ×8 at 0.5000 0.0834 0.6420
N ×8 at 0.5000 0.1547 0.0409
Volume 117.9 Å³ per formula unit, formation energy -271 kJ/mol

Ba3Sc3N5
Space group P-1 (No. 2), 22 atoms in the conventional cell
Cell: a = 6.233 Å, b = 8.259 Å, c = 9.392 Å, α = 110.41 °, β = 103.72 °, γ = 100.15 °
Ba ×2 at 0.7731 0.4333 0.5984
Ba ×2 at 0.6695 0.8463 0.8859
Ba ×2 at 0.6879 0.6496 0.2168
Sc ×2 at 0.9018 0.3129 0.9750
Sc ×2 at 0.7024 0.9716 0.5885
Sc ×2 at 0.1103 0.8764 0.7038
N ×2 at 0.9806 0.0965 0.8080
N ×2 at 0.7780 0.7230 0.5344
N ×2 at 0.7720 0.4972 0.8956
N ×2 at 0.3683 0.9477 0.6063
N ×2 at 0.2220 0.7596 0.8604
Volume 211.0 Å³ per formula unit, formation energy -1354 kJ/mol

Ba3Sc2N4
Space group C2/c (No. 15), 36 atoms in the conventional cell
Cell: a = 11.726 Å, b = 9.627 Å, c = 6.359 Å, β = 93.53 °
Ba ×8 at 0.6141 0.3476 0.5717
Ba ×4 at 0.5000 0.0977 0.2500
Sc ×8 at 0.2827 0.8866 0.0804
N ×8 at 0.6219 0.2935 0.0059
N ×8 at 0.3200 0.9331 0.4029
Volume 179.1 Å³ per formula unit, formation energy -950 kJ/mol

Ba7SiN6
Space group Pbcn (No. 60), 56 atoms in the conventional cell
Cell: a = 12.172 Å, b = 6.864 Å, c = 14.180 Å
Ba ×8 at 0.0398 0.7456 0.4811
Ba ×8 at 0.2232 0.8526 0.1266
Ba ×8 at 0.2913 0.6064 0.3671
Ba ×4 at 0.0000 0.4287 0.2500
Si ×4 at 0.0000 0.9146 0.2500
N ×8 at 0.1130 0.7616 0.2869
N ×8 at 0.1636 0.6075 0.9961
N ×8 at 0.4588 0.5662 0.1525
Volume 296.2 Å³ per formula unit, formation energy -1005 kJ/mol

BaSiN2
Space group Cmce (No. 64), 32 atoms in the conventional cell
Cell: a = 5.591 Å, b = 11.338 Å, c = 7.553 Å
Ba ×8 at 0.0000 0.3354 0.5651
Si ×8 at 0.5000 0.0497 0.8596
N ×8 at 0.7500 0.0987 0.7500
N ×8 at 0.0000 0.3984 0.9186
Volume 59.9 Å³ per formula unit, formation energy -512 kJ/mol

BaSi7N10
Space group Pc (No. 7), 36 atoms in the conventional cell
Cell: a = 6.851 Å, b = 6.695 Å, c = 9.599 Å, β = 106.27 °
Ba ×2 at 0.2892 0.0970 0.2116
Si ×2 at 0.9959 0.3651 0.5322
Si ×2 at 0.8129 0.3709 0.2266
Si ×2 at 0.6253 0.6188 0.4229
Si ×2 at 0.4379 0.6063 0.1120
Si ×2 at 0.1789 0.6240 0.3472
Si ×2 at 0.8686 0.9730 0.3672
Si ×2 at 0.6846 0.9722 0.0548
N ×2 at 0.0337 0.4146 0.3632
N ×2 at 0.2173 0.3895 0.6714
N ×2 at 0.4083 0.4213 0.9773
N ×2 at 0.6142 0.4992 0.2632
N ×2 at 0.8274 0.5372 0.5631
N ×2 at 0.7741 0.1169 0.2110
N ×2 at 0.0740 0.8414 0.3699
N ×2 at 0.4853 0.8328 0.0557
N ×2 at 0.8971 0.8678 0.0154
N ×2 at 0.6499 0.1304 0.9036
Volume 211.3 Å³ per formula unit, formation energy -2259 kJ/mol

Ba11Si2N10
Space group P4_2/mnm (No. 136), 46 atoms in the conventional cell
Cell: a = 16.719 Å, c = 4.093 Å
Ba ×2 at 0.0000 0.0000 0.5000
Ba ×8 at 0.4831 0.2948 0.5000
Ba ×4 at 0.1686 0.1686 0.5000
Ba ×8 at 0.8789 0.3910 0.5000
Si ×4 at 0.8139 0.1861 0.5000
N ×4 at 0.5918 0.4082 0.5000
N ×8 at 0.9752 0.6861 0.5000
N ×4 at 0.7463 0.2537 0.5000
N ×4 at 0.8817 0.1183 0.5000
Volume 572.1 Å³ per formula unit, formation energy -1060 kJ/mol

Ba5Sn2N6
Space group C2/c (No. 15), 52 atoms in the conventional cell
Cell: a = 11.093 Å, b = 7.157 Å, c = 14.481 Å, β = 99.50 °
Ba ×8 at 0.5485 0.2260 0.4939
Ba ×8 at 0.1570 0.9084 0.2143
Ba ×4 at 0.5000 0.8746 0.2500
Sn ×8 at 0.7787 0.1150 0.0750
N ×8 at 0.9510 0.0216 0.1246
N ×8 at 0.6448 0.0447 0.1527
N ×8 at 0.3005 0.9175 0.0679
Volume 283.5 Å³ per formula unit, formation energy -643 kJ/mol

## Relaxed crystal structure (±1.2 kcal/mol per atom)

BaSnN2
Space group P4/nmm (No. 129), 8 atoms in the conventional cell, origin choice 2
Cell: a = 4.083 Å, c = 8.415 Å
Ba ×2 at 0.2500 0.2500 0.1532; neighbours 9 N at 2.62–3.56 Å
Sn ×2 at 0.2500 0.2500 0.6018; neighbours 5 N at 2.02–2.21 Å
N ×2 at 0.2500 0.7500 0.5000; neighbours 4 Sn at 2.21 Å, 4 Ba at 3.56 Å
N ×2 at 0.2500 0.2500 0.8413; neighbours 1 Sn at 2.02 Å, 5 Ba at 2.62–2.89 Å
Volume 70.1 Å³ per formula unit, formation energy -31 kcal/mol